Average Li voltages between lowest structures, 0 K (computed, from a machine-learned potential, ±0.17 V)

| composition without Li | step | Li per unit of it | voltage against Li metal (V) |
| --- | --- | --- | --- |
| CrSi6O15 | Li2CrSi6O15 to Li3CrSi6O15 | 2 to 3 | 4.02 |
| CrTiO4 | LiCrTiO4 to Li2CrTiO4 | 1 to 2 | 1.43 |
| CrVH2P2O10 | LiCrVH2P2O10 to Li2CrVH2P2O10 | 1 to 2 | 3.90 |
| CrVH2P2O10 | Li2CrVH2P2O10 to Li3CrVH2P2O10 | 2 to 3 | 1.45 |

Average Li voltages between lowest structures, 0 K (±0.13 V)

composition without Li  step                        Li per unit of it  voltage against Li metal (V)
CrVO4                   CrVO4 to LiCrVO4            0 to 1             2.94
CrVO4                   LiCrVO4 to Li2CrVO4         1 to 2             2.57
CrVP4O14                LiCrVP4O14 to Li2CrVP4O14   1 to 2             4.38
CrVP4O14                Li2CrVP4O14 to Li3CrVP4O14  2 to 3             1.98
CrV2O6                  LiCrV2O6 to Li3CrV2O6       1 to 3             2.74

Average Li voltages between lowest structures, 0 K (±0.18 V)

composition without Li,step,Li per unit of it,voltage against Li metal (V)
Cr2P3O10,Cr2P3O10 to LiCr2P3O10,0 to 1,2.94
Cr2P3O11,Cr2P3O11 to LiCr2P3O11,0 to 1,4.79
Cr2P3O12,Li2Cr2P3O12 to Li3Cr2P3O12,2 to 3,4.94
Cr2P3O12,Li3Cr2P3O12 to Li4Cr2P3O12,3 to 4,1.99
Cr2P5O16,Cr2P5O16 to LiCr2P5O16,0 to 1,5.24

| composition without Li | step | Li per unit of it | voltage against Li metal (V) | ± (V) |
| --- | --- | --- | --- | --- |
| Cr2VO6 | Cr2VO6 to Li3Cr2VO6 | 0 to 3 | 3.17 | 0.12 |
| Cr3FeO8 | Li2Cr3FeO8 to Li4Cr3FeO8 | 2 to 4 | 3.59 | 0.13 |
| Cr3FeP6O24 | Li6Cr3FeP6O24 to Li7Cr3FeP6O24 | 6 to 7 | 2.65 | 0.3 |

Average Li voltages between lowest structures, 0 K (±0.16 V)

| composition without Li | step | Li per unit of it | voltage against Li metal (V) |
| --- | --- | --- | --- |
| Cr3P4O14 | Cr3P4O14 to Li2Cr3P4O14 | 0 to 2 | 2.26 |
| Cr3P4O15 | Cr3P4O15 to LiCr3P4O15 | 0 to 1 | 5.14 |
| Cr3P4O16 | Li3Cr3P4O16 to Li5Cr3P4O16 | 3 to 5 | 2.73 |
| Cr3TiO8 | Li2Cr3TiO8 to Li3Cr3TiO8 | 2 to 3 | 2.99 |
| Cr3TiO8 | Li3Cr3TiO8 to Li4Cr3TiO8 | 3 to 4 | 2.06 |

Average Li voltages between lowest structures, 0 K (±0.14 V)

Cr5O12: step Cr5O12 to Li7Cr5O12; Li per unit of it 0 to 7; voltage against Li metal 3.57 V. Cr5P4O16: step Cr5P4O16 to Li2Cr5P4O16; Li per unit of it 0 to 2; voltage against Li metal 2.30 V.